Crystal structures (calculated, machine-learned potential, ±1.2 kcal/mol per atom)

AuB2
Space group C2/m (No. 12), 6 atoms in the conventional cell
Cell: a = 5.711 Å, b = 2.905 Å, c = 4.500 Å, β = 120.35 °
B ×4 at 0.3647 0.0000 0.5309; neighbours 3 B at 1.70–1.88 Å, 3 Au at 2.24–2.35 Å
Au ×2 at 0.0000 0.0000 0.0000; neighbours 6 B at 2.24–2.35 Å, 6 Au at 2.91–3.20 Å
Volume 32.2 Å³ per formula unit, formation energy 34 kcal/mol

---

AuB
Space group P6_3mc (No. 186), 4 atoms in the conventional cell
Cell: a = 3.345 Å, c = 6.112 Å
B ×2 at 0.3333 0.6667 0.3642; neighbours 4 Au at 2.13–2.16 Å
Au ×2 at 0.3333 0.6667 0.0108; neighbours 4 B at 2.13–2.16 Å, 6 Au at 3.34 Å
Volume 29.6 Å³ per formula unit, formation energy 48 kcal/mol
Same arrangement of atoms: AuC

---

AuBO3
Space group P1 (No. 1), 5 atoms in the conventional cell
Cell: a = 3.702 Å, b = 3.953 Å, c = 4.832 Å, α = 108.53 °, β = 108.40 °, γ = 91.89 °
B ×1 at 0.8005 0.5744 0.4052; neighbours 3 O at 1.33–1.45 Å
Au ×1 at 0.8259 0.1372 0.8036; neighbours 4 O at 1.97–2.05 Å
O ×1 at 0.0001 0.8967 0.4514; neighbours 1 B at 1.37 Å, 1 Au at 1.98 Å
O ×1 at 0.7581 0.5895 0.6960; neighbours 1 B at 1.45 Å, 2 Au at 2.02–2.05 Å
O ×1 at 0.6154 0.3021 0.1438; neighbours 1 B at 1.33 Å, 1 Au at 1.97 Å
Volume 62.9 Å³ per formula unit, formation energy -123 kcal/mol

---

AuBSi
Space group Amm2 (No. 38), 6 atoms in the conventional cell
Cell: a = 4.265 Å, b = 3.423 Å, c = 6.115 Å
Si ×2 at 0.5000 0.5000 0.1445; neighbours 3 B at 1.99–2.04 Å, 2 Au at 2.56 Å
B ×2 at 0.5000 0.0000 0.9780; neighbours 3 Si at 1.99–2.04 Å, 2 Au at 2.22 Å
Au ×2 at 0.0000 0.0000 0.8770; neighbours 2 B at 2.22 Å, 2 Si at 2.56 Å
Volume 44.6 Å³ per formula unit, formation energy 15 kcal/mol

---

Ba3Au2
Space group R-3 (No. 148), 45 atoms in the conventional cell
Cell: a = 9.983 Å, c = 19.233 Å
Ba ×3 at 0.0000 0.0000 0.0000; neighbours 6 Au at 3.42 Å, 8 Ba at 3.84–3.98 Å
Ba ×6 at 0.3333 0.6667 0.8664; neighbours 6 Au at 3.32–3.48 Å, 10 Ba at 3.84–4.76 Å
Ba ×18 at 0.5952 0.9208 0.0746; neighbours 5 Au at 3.32–3.71 Å, 11 Ba at 3.98–4.76 Å
Au ×18 at 0.7426 0.6900 0.0971; neighbours 8 Ba at 3.32–3.71 Å, 1 Au at 3.39 Å
Volume 184.5 Å³ per formula unit, formation energy -61 kcal/mol
Same arrangement of atoms: Sr3Pt2, Y3Pd2, La3Ir2, Pr3Rh2

---

BaAuBi
Space group P2_1/m (No. 11), 6 atoms in the conventional cell
Cell: a = 5.002 Å, b = 6.868 Å, c = 6.036 Å, β = 99.86 °
Ba ×2 at 0.5626 0.2500 0.7614; neighbours 4 Au at 3.38–3.44 Å, 5 Bi at 3.58–3.71 Å, 6 Ba at 4.59–5.00 Å
Bi ×2 at 0.1509 0.2500 0.1943; neighbours 2 Au at 2.72 Å, 5 Ba at 3.58–3.71 Å
Au ×2 at 0.0000 0.0000 0.5000; neighbours 2 Bi at 2.72 Å, 4 Ba at 3.38–3.44 Å
Volume 102.1 Å³ per formula unit, formation energy -47 kcal/mol

---

Ba2AuBi
Space group Fm-3m (No. 225), 16 atoms in the conventional cell
Cell: a = 8.225 Å
Ba ×8 at 0.2500 0.7500 0.7500; neighbours 4 Au at 3.56 Å, 4 Bi at 3.56 Å, 6 Ba at 4.11 Å
Bi ×4 at 0.0000 0.0000 0.5000; neighbours 8 Ba at 3.56 Å
Au ×4 at 0.5000 0.0000 0.5000; neighbours 8 Ba at 3.56 Å
Volume 139.1 Å³ per formula unit, formation energy -88 kcal/mol
Same arrangement of atoms: MgAc2Pb, LiDy2Ru, Gd2AgAu, Pr2ZnGa

---

BaAuCl
Space group F-43m (No. 216), 12 atoms in the conventional cell
Cell: a = 7.253 Å
Ba ×4 at 0.7500 0.2500 0.7500; neighbours 4 Cl at 3.14 Å
Au ×4 at 0.7500 0.7500 0.7500
Cl ×4 at 0.5000 0.5000 0.5000; neighbours 4 Ba at 3.14 Å
Volume 95.4 Å³ per formula unit, formation energy -90 kcal/mol